Relaxed crystal structures (calculated, from a machine-learned potential, ±5 kJ/mol per atom)

AgCdVO4
Space group Pnma (No. 62), 28 atoms in the conventional cell
Cell: a = 9.805 Å, b = 6.965 Å, c = 5.431 Å
V ×4; neighbours 4 O at 1.69–1.77 Å
Cd ×4; neighbours 6 O at 2.24–2.39 Å
Ag ×4; neighbours 4 O at 2.32–2.47 Å
O ×4; neighbours 1 V at 1.77 Å, 2 Cd at 2.26 Å, 1 Ag at 2.38 Å
O ×4; neighbours 1 V at 1.74 Å, 2 Cd at 2.39 Å, 1 Ag at 2.47 Å
O ×8; neighbours 1 V at 1.69 Å, 1 Cd at 2.24 Å, 1 Ag at 2.32 Å
Volume 92.7 Å³ per formula unit, formation energy -1148 kJ/mol

Pd2AgCd
Space group Fm-3m (No. 225), 16 atoms in the conventional cell
Cell: a = 6.346 Å
Cd ×4; neighbours 8 Pd at 2.75 Å, 6 Ag at 3.17 Å
Ag ×4; neighbours 8 Pd at 2.75 Å, 6 Cd at 3.17 Å
Pd ×8; neighbours 4 Ag at 2.75 Å, 4 Cd at 2.75 Å, 6 Pd at 3.17 Å
Volume 63.9 Å³ per formula unit, formation energy -123 kJ/mol